# Crystal structures (computed, ±0.05 eV/atom)

MgBe13
Space group Fm-3c (No. 226), 112 atoms in the conventional cell
Cell: a = 10.077 Å
Mg ×8 at 0.2500 0.7500 0.7500
Be ×8 at 0.5000 0.0000 0.5000
Be ×96 at 0.1122 0.0000 0.1780
Volume 127.9 Å³ per formula unit, formation energy 0.001 eV/atom
Same arrangement of atoms: LiZn13

Na3Mg2Be6Mn4Sn3Si9O39
Space group C2 (No. 5), 264 atoms in the conventional cell
Cell: a = 32.817 Å, b = 13.321 Å, c = 6.836 Å, β = 101.98 °
Na: neighbours 6 to 7 O at 2.43–3.03 Å
Mg: neighbours 6 O at 2.04–2.14 Å
Mn: neighbours 6 O at 2.13–2.20 Å
Be: neighbours 4 O at 1.60–1.67 Å
Si: neighbours 4 O at 1.60–1.66 Å
Sn: neighbours 6 O at 1.98–2.05 Å
O: neighbours 0 to 2 Be at 1.60–1.67 Å, 0 to 1 Si at 1.60–1.66 Å, 0 to 1 Mg at 2.04–2.14 Å, 0 to 1 Na at 2.43–3.03 Å, 0 to 2 Mn at 2.13–2.20 Å, 0 to 1 Sn at 1.98–2.05 Å
Volume 730.8 Å³ per formula unit, formation energy -2.706 eV/atom

* * *

# Crystal structures (±0.05 eV per atom)

MgBeO3
Space group Cm (No. 8), 10 atoms in the conventional cell
Cell: a = 6.355 Å, b = 3.048 Å, c = 5.013 Å, β = 97.69 °
Mg ×2; neighbours 5 O at 1.98–2.19 Å
Be ×2; neighbours 4 O at 1.59–1.72 Å
O ×2; neighbours 1 Be at 1.59 Å, 3 Mg at 1.99–2.01 Å
O ×2; neighbours 1 O at 1.45 Å, 2 Be at 1.72 Å, 1 Mg at 2.19 Å
O ×2; neighbours 1 O at 1.45 Å, 1 Be at 1.60 Å, 1 Mg at 1.98 Å
Volume 48.1 Å³ per formula unit, formation energy -11.15 eV per formula unit

MgBe3Ti2Si3O12
Space group P2_1/c (No. 14), 84 atoms in the conventional cell
Cell: a = 8.060 Å, b = 7.623 Å, c = 16.097 Å, β = 119.98 °
Mg ×4; neighbours 3 O at 1.97–1.99 Å
Ti ×4; neighbours 6 O at 2.17–2.31 Å
Ti ×4; neighbours 6 O at 2.16–2.27 Å
Be ×4; neighbours 4 O at 1.62–1.66 Å
Be ×4; neighbours 4 O at 1.61–1.66 Å
Be ×4; neighbours 4 O at 1.62–1.66 Å
Si ×4; neighbours 4 O at 1.62 Å
Si ×4; neighbours 4 O at 1.62 Å
Si ×4; neighbours 4 O at 1.62–1.64 Å
O ×4; neighbours 1 Si at 1.62 Å, 1 Be at 1.63 Å, 1 Ti at 2.16 Å
O ×4; neighbours 1 Si at 1.62 Å, 1 Be at 1.63 Å, 1 Ti at 2.18 Å
O ×4; neighbours 1 Si at 1.62 Å, 1 Be at 1.62 Å, 1 Ti at 2.19 Å
O ×4; neighbours 1 Si at 1.62 Å, 1 Be at 1.63 Å, 1 Ti at 2.17 Å
O ×4; neighbours 1 Be at 1.62 Å, 1 Si at 1.62 Å, 1 Ti at 2.19 Å
O ×4; neighbours 1 Si at 1.63 Å, 1 Be at 1.66 Å, 2 Ti at 2.27 Å
O ×4; neighbours 1 Si at 1.62 Å, 1 Be at 1.63 Å, 1 Ti at 2.17 Å
O ×4; neighbours 1 Be at 1.61 Å, 1 Si at 1.63 Å, 1 Mg at 1.97 Å
O ×4; neighbours 1 Be at 1.62 Å, 1 Si at 1.63 Å, 1 Mg at 1.99 Å
O ×4; neighbours 1 Be at 1.62 Å, 1 Si at 1.64 Å, 1 Mg at 1.97 Å
O ×4; neighbours 1 Si at 1.63 Å, 1 Be at 1.66 Å, 2 Ti at 2.27 Å
O ×4; neighbours 1 Si at 1.63 Å, 1 Be at 1.66 Å, 2 Ti at 2.21–2.31 Å
Volume 214.2 Å³ per formula unit, formation energy -62.22 eV per formula unit

MgBe2Os
Space group Fm-3m (No. 225), 16 atoms in the conventional cell
Cell: a = 5.696 Å
Mg ×4; neighbours 8 Be at 2.47 Å, 6 Os at 2.85 Å
Be ×8; neighbours 4 Os at 2.47 Å, 4 Mg at 2.47 Å
Os ×4; neighbours 8 Be at 2.47 Å, 6 Mg at 2.85 Å
Volume 46.2 Å³ per formula unit, formation energy 0.36 eV per formula unit
Same arrangement of atoms: PmAu2Bi, GdErZn2, CaSmAg2, CeHoIn2

MgBe2P2
Space group P-3m1 (No. 164), 5 atoms in the conventional cell
Cell: a = 3.632 Å, c = 6.179 Å
Mg ×1; neighbours 6 P at 2.67 Å
Be ×2; neighbours 4 P at 2.20–2.23 Å
P ×2; neighbours 4 Be at 2.20–2.23 Å, 3 Mg at 2.67 Å
Volume 70.6 Å³ per formula unit, formation energy -3.06 eV per formula unit
Same arrangement of atoms: Zr2SiO2, Pr2SO2, Eu2SO2, Dy2SO2